Relaxed crystal structures (calculated, ±0.05 eV/atom)

### LiZnCo4O8
Space group P1 (No. 1), 14 atoms in the conventional cell
Cell: a = 2.826 Å, b = 6.897 Å, c = 7.574 Å, α = 107.38 °, β = 99.97 °, γ = 90.40 °
Li ×1 at 0.5862 0.5723 0.5440
Zn ×1 at 0.2515 0.1197 0.7794
Co ×1 at 0.5654 0.1897 0.4379
Co ×1 at 0.1672 0.5447 0.8521
Co ×1 at 0.9404 0.4544 0.1843
Co ×1 at 0.5226 0.8239 0.3558
O ×1 at 0.0431 0.6708 0.4119
O ×1 at 0.4748 0.3251 0.2594
O ×1 at 0.6937 0.6931 0.8090
O ×1 at 0.1278 0.3476 0.5768
O ×1 at 0.9931 0.9949 0.2947
O ×1 at 0.8375 0.3073 0.9241
O ×1 at 0.6470 0.0169 0.5897
O ×1 at 0.4113 0.6094 0.1251
Volume 138.5 Å³ per formula unit, formation energy -1.245 eV/atom

---

### Li2Co12P7
Space group P-6 (No. 174), 21 atoms in the conventional cell
Cell: a = 8.897 Å, c = 3.447 Å
Li ×1 at 0.6667 0.3333 0.0000
Li ×1 at 0.0000 0.0000 0.5000
Co ×3 at 0.9554 0.2289 0.0000
Co ×3 at 0.4512 0.5096 0.0000
Co ×3 at 0.3864 0.2815 0.5000
Co ×3 at 0.1984 0.4311 0.5000
P ×3 at 0.2108 0.2535 0.0000
P ×3 at 0.6239 0.5452 0.5000
P ×1 at 0.3333 0.6667 0.0000
Volume 236.3 Å³ per formula unit, formation energy -0.619 eV/atom

---

### LiCo6P4
Space group P-6m2 (No. 187), 11 atoms in the conventional cell
Cell: a = 6.542 Å, c = 3.313 Å
Li ×1 at 0.6667 0.3333 0.0000
Co ×3 at 0.8667 0.1333 0.5000
Co ×3 at 0.2028 0.4056 0.0000
P ×3 at 0.4843 0.5157 0.5000
P ×1 at 0.0000 0.0000 0.0000
Volume 122.8 Å³ per formula unit, formation energy -0.633 eV/atom


Relaxed crystal structure (±0.7 kcal/mol per atom)

### LiCoS2
Space group Pmmn (No. 59), 8 atoms in the conventional cell, origin choice 2
Cell: a = 3.334 Å, b = 4.358 Å, c = 8.069 Å
Li ×2 at 0.2500 0.7500 0.1265; neighbours 6 S at 2.44–2.77 Å
Co ×2 at 0.2500 0.2500 0.3716; neighbours 6 S at 2.23–2.29 Å
S ×2 at 0.7500 0.2500 0.1765; neighbours 2 Co at 2.29 Å, 5 Li at 2.44–2.77 Å
S ×2 at 0.2500 0.7500 0.4441; neighbours 4 Co at 2.23–2.26 Å, 1 Li at 2.56 Å
Volume 58.6 Å³ per formula unit, formation energy -76 kcal/mol